## Mixtures of solids and their lowest-energy products at 0 K (calculated)

3 Rb2O + 2 Nd = 6 Rb + Nd2O3
Formation energies (kJ/mol): Rb2O -324; Nd 0; Rb 0; Nd2O3 -1807.
ΔE = 6×(0) + 1×(-1807) − 3×(-324) − 2×(0) = -835 ± 20 kJ/mol

CaO + MgO: no products of lower energy found

Cs2Se + Np: no products of lower energy found

* * *

BeF2 + ZrF4: no products of lower energy found
3 K2S + 2 Ho = 5 K + HoS + KHoS2   -45 ± 9 kcal/mol
RbF + PuF4: no products of lower energy found
ErI3 + Cd: no products of lower energy found
RuTe2 + CuTe: no products of lower energy found
Eu2O3 + SrO: no products of lower energy found
10 TiTe2 + 3 Cr = Cr3Te4 + 2 Ti5Te8   -12 ± 30 kcal/mol
PCl3 + 2 TlCl3 = PCl5 + 2 TlCl2   -8 ± 2 kcal/mol